Crystal structures (computed, machine-learned potential, ±0.05 eV per atom)

PbMo6Se4S4
Space group P1 (No. 1), 15 atoms in the conventional cell
Cell: a = 6.630 Å, b = 6.658 Å, c = 6.666 Å, α = 87.93 °, β = 89.33 °, γ = 87.98 °
Mo ×1 at 0.4328 0.5754 0.7670; neighbours 3 S at 2.45–2.49 Å, 2 Se at 2.49–2.69 Å, 4 Mo at 2.65–2.70 Å
Mo ×1 at 0.5773 0.7613 0.4410; neighbours 2 S at 2.44–2.50 Å, 3 Se at 2.52–2.69 Å, 4 Mo at 2.65–2.72 Å
Mo ×1 at 0.7704 0.4321 0.5859; neighbours 3 S at 2.46–2.60 Å, 2 Se at 2.48–2.56 Å, 4 Mo at 2.66–2.73 Å
Mo ×1 at 0.5640 0.4196 0.2341; neighbours 2 S at 2.45–2.64 Å, 3 Se at 2.48–2.64 Å, 4 Mo at 2.68–2.73 Å
Mo ×1 at 0.4226 0.2316 0.5668; neighbours 3 S at 2.44–2.67 Å, 2 Se at 2.51–2.65 Å, 4 Mo at 2.68–2.71 Å
Mo ×1 at 0.2266 0.5647 0.4210; neighbours 3 S at 2.47–2.59 Å, 2 Se at 2.48–2.55 Å, 4 Mo at 2.69–2.72 Å
Pb ×1 at 0.0004 0.0273 0.9724; neighbours 4 Se at 2.86–3.21 Å, 4 S at 2.92–3.47 Å
Se ×1 at 0.3718 0.7572 0.1177; neighbours 4 Mo at 2.55–2.69 Å, 1 Pb at 3.14 Å
Se ×1 at 0.7617 0.1131 0.3846; neighbours 4 Mo at 2.56–2.69 Å, 1 Pb at 3.21 Å
Se ×1 at 0.7599 0.7480 0.7710; neighbours 3 Mo at 2.48–2.52 Å, 1 Pb at 2.87 Å
Se ×1 at 0.2390 0.2451 0.2395; neighbours 3 Mo at 2.48–2.51 Å, 1 Pb at 2.86 Å
S ×1 at 0.8696 0.6123 0.2689; neighbours 4 Mo at 2.44–2.59 Å, 1 Pb at 3.47 Å
S ×1 at 0.6168 0.2595 0.8794; neighbours 4 Mo at 2.46–2.64 Å, 1 Pb at 2.99 Å
S ×1 at 0.2584 0.8722 0.6134; neighbours 4 Mo at 2.45–2.67 Å, 1 Pb at 3.11 Å
S ×1 at 0.1286 0.3806 0.7375; neighbours 4 Mo at 2.44–2.60 Å, 1 Pb at 2.92 Å
Volume 293.9 Å³ per formula unit, formation energy -9.50 eV per formula unit

---

CrP2O7
Space group P-1 (No. 2), 20 atoms in the conventional cell
Cell: a = 6.097 Å, b = 6.168 Å, c = 6.748 Å, α = 88.38 °, β = 66.40 °, γ = 85.05 °
Cr ×2 at 0.0921 0.6488 0.7938; neighbours 6 O at 1.79–2.03 Å
P ×2 at 0.3375 0.3939 0.3509; neighbours 4 O at 1.51–1.57 Å
P ×2 at 0.2434 0.1374 0.7547; neighbours 4 O at 1.45–1.59 Å
O ×2 at 0.3979 0.6039 0.7958; neighbours 1 P at 1.52 Å, 1 Cr at 1.87 Å
O ×2 at 0.5504 0.9039 0.1900; neighbours 1 P at 1.45 Å
O ×2 at 0.9068 0.0613 0.2181; neighbours 1 P at 1.56 Å, 1 Cr at 1.79 Å
O ×2 at 0.3037 0.1956 0.5085; neighbours 2 P at 1.57–1.59 Å
O ×2 at 0.2084 0.3577 0.2054; neighbours 1 P at 1.51 Å, 1 Cr at 1.83 Å
O ×2 at 0.0592 0.3325 0.8791; neighbours 1 P at 1.58 Å, 2 Cr at 2.02 Å
O ×2 at 0.2332 0.5969 0.4896; neighbours 1 P at 1.52 Å, 1 Cr at 1.91 Å
Volume 115.8 Å³ per formula unit, formation energy -21.89 eV per formula unit

---

NbCr3
Space group Fm-3m (No. 225), 16 atoms in the conventional cell
Cell: a = 5.987 Å
Nb ×4 at 0.0000 0.5000 0.0000; neighbours 14 Cr at 2.59–2.99 Å
Cr ×8 at 0.7500 0.2500 0.7500; neighbours 10 Cr at 2.59–2.99 Å, 4 Nb at 2.59 Å
Cr ×4 at 0.0000 0.0000 0.0000; neighbours 8 Cr at 2.59 Å, 6 Nb at 2.99 Å
Volume 53.6 Å³ per formula unit, formation energy 0.22 eV per formula unit

---

KCaNdWO6
Space group P4_2 (No. 77), 40 atoms in the conventional cell
Cell: a = 8.241 Å, c = 8.207 Å
K ×2 at 0.0000 0.0000 0.5244; neighbours 10 O at 2.58–2.99 Å
K ×2 at 0.5000 0.5000 0.4836; neighbours 10 O at 2.68–2.99 Å
Ca ×2 at 0.5000 0.0000 0.0077; neighbours 8 O at 2.34–2.96 Å
Ca ×2 at 0.0000 0.5000 0.9308; neighbours 8 O at 2.32–2.86 Å
Nd ×4 at 0.7432 0.2419 0.7414; neighbours 6 O at 2.24–2.44 Å
W ×4 at 0.2482 0.7463 0.2488; neighbours 6 O at 1.88–2.02 Å
O ×4 at 0.0293 0.7889 0.2946; neighbours 1 W at 1.88 Å, 1 Nd at 2.31 Å, 2 K at 2.58–2.83 Å, 1 Ca at 2.96 Å
O ×4 at 0.9824 0.7067 0.7029; neighbours 1 W at 2.02 Å, 1 Nd at 2.32 Å, 2 Ca at 2.34–2.53 Å, 1 K at 2.83 Å
O ×4 at 0.2170 0.5282 0.3177; neighbours 1 W at 1.90 Å, 1 Nd at 2.33 Å, 1 Ca at 2.38 Å, 1 K at 2.71 Å
O ×4 at 0.2725 0.4792 0.7165; neighbours 1 W at 1.93 Å, 1 Nd at 2.31 Å, 2 K at 2.68–2.89 Å, 2 Ca at 2.83–2.86 Å
O ×4 at 0.2052 0.7015 0.0284; neighbours 1 W at 1.88 Å, 1 Nd at 2.44 Å, 1 Ca at 2.50 Å, 2 K at 2.97–2.99 Å
O ×4 at 0.8048 0.6974 0.9765; neighbours 1 W at 1.98 Å, 1 Nd at 2.24 Å, 1 Ca at 2.32 Å, 2 K at 2.99 Å
Volume 139.3 Å³ per formula unit, formation energy -28.85 eV per formula unit

---

PbMo6S8 polymorphs (±10 kJ/mol)

A) P-1, 276.3 Å³ per formula unit, energy above the lowest 0.0 kJ/mol; a = 6.493 Å, b = 6.521 Å, c = 6.529 Å, α = 89.1 °, β = 89.2 °, γ = 88.7 °
   Mo (0.437, 0.583, 0.774): 5 S at 2.38–2.55 Å, 4 Mo at 2.66–2.74 Å
   Mo (0.772, 0.438, 0.582): 5 S at 2.39–2.56 Å, 4 Mo at 2.66–2.72 Å
   Mo (0.583, 0.774, 0.438): 5 S at 2.38–2.55 Å, 4 Mo at 2.66–2.74 Å
   Pb (0.000, 0.000, 0.000): 8 S at 2.80–3.09 Å
   S (0.618, 0.256, 0.875): 4 Mo at 2.45–2.55 Å, 1 Pb at 3.07 Å
   S (0.755, 0.758, 0.756): 3 Mo at 2.38–2.39 Å, 1 Pb at 2.80 Å
   S (0.255, 0.876, 0.619): 4 Mo at 2.44–2.55 Å, 1 Pb at 3.08 Å
   S (0.875, 0.618, 0.255): 4 Mo at 2.44–2.56 Å, 1 Pb at 3.09 Å

B) R-3, 276.0 Å³ per formula unit, energy above the lowest 0.0 kJ/mol; a = 9.122 Å, c = 11.489 Å
   Mo (0.824, 0.985, 0.402): 5 S at 2.38–2.56 Å, 4 Mo at 2.66–2.73 Å
   Pb (0.333, 0.667, 0.667): 8 S at 2.80–3.08 Å
   S (0.292, 0.328, 0.583): 4 Mo at 2.44–2.56 Å, 1 Pb at 3.08 Å
   S (0.000, 0.000, 0.244): 3 Mo at 2.38 Å, 1 Pb at 2.80 Å

---

Pb3N2 polymorphs (±3 kJ/mol)

A) Pnma, 108.6 Å³ per formula unit, relative energy 1.2 kJ/mol; a = 10.269 Å, b = 3.464 Å, c = 12.212 Å
   Pb (0.414, 0.250, 0.103): 3 N at 2.34–2.38 Å
   Pb (0.556, 0.250, 0.387): 3 N at 2.28–2.30 Å
   Pb (0.277, 0.250, 0.855): 3 N at 2.18–2.47 Å
   N (0.582, 0.250, 0.574): 4 Pb at 2.18–2.30 Å
   N (0.123, 0.250, 0.472): 5 Pb at 2.34–2.47 Å
B) Pmmn, 110.5 Å³ per formula unit, relative energy 0.0 kJ/mol; a = 3.563 Å, b = 11.720 Å, c = 5.293 Å; origin choice 2
   Pb (0.250, 0.569, 0.234): 3 N at 2.29–2.32 Å
   Pb (0.250, 0.250, 0.293): 2 N at 2.21 Å
   N (0.250, 0.105, 0.026): 4 Pb at 2.21–2.32 Å

---

Bond lengths by coordination number

bond      neighbours  average length, median (Å)  average length, middle 80% (Å)  crystals  example
Pb(II)–N  2           2.23                        2.19–2.33                       7         Pb3Al2N4
Pb(II)–N  3           2.34                        2.30–2.38                       18        Pb3Al2N4

---

bond,neighbours,"average length, median (Å)","average length, middle 80% (Å)",crystals,example
Pb(IV)–N,4,2.18,2.16–2.21,7,Sr7PbN6

---

Coordination of Pb by N alone, 251 crystal sites

| neighbours | share |
| --- | --- |
| 1 | 4% |
| 2 | 15% |
| 3 | 43% |
| 4 | 21% |
| 5 | 9% |
| 6 | 5% |
| other | 3% |

---

Pb7ZN6 (Pbcn), Z = Si, Ge and Sn (±5 kJ/mol per atom)

{"compound": "Pb7SiN6", "a (Å)": "12.195", "b (Å)": "7.096", "c (Å)": "12.303", "Z–N distance (Å)": "1.77", "formation energy (kJ/mol)": "594"}
{"compound": "Pb7GeN6", "a (Å)": "12.229", "b (Å)": "7.099", "c (Å)": "12.494", "Z–N distance (Å)": "1.88", "formation energy (kJ/mol)": "805"}
{"compound": "Pb7SnN6", "a (Å)": "12.234", "b (Å)": "7.110", "c (Å)": "12.828", "Z–N distance (Å)": "2.06", "formation energy (kJ/mol)": "874"}

---

PbSiN2 polymorphs (±3 kJ/mol)

A) Pbca, 53.2 Å³ per formula unit, relative energy 10.7 kJ/mol; a = 5.089 Å, b = 11.022 Å, c = 15.174 Å
   Si (0.221, 0.490, 0.688): 4 N at 1.73–1.75 Å
   Si (0.311, 0.750, 0.562): 4 N at 1.74–1.77 Å
   Pb (0.227, 0.475, 0.933): 4 N at 2.36–3.08 Å
   Pb (0.365, 0.730, 0.816): 6 N at 2.42–3.10 Å
   N (0.110, 0.980, 0.787): 2 Si at 1.73 Å, 3 Pb at 2.36–3.08 Å
   N (0.145, 0.769, 0.960): 2 Si at 1.75–1.77 Å, 2 Pb at 2.40–2.49 Å
   N (0.173, 0.874, 0.618): 2 Si at 1.75 Å, 2 Pb at 2.44 Å
   N (0.252, 0.627, 0.630): 2 Si at 1.74–1.75 Å, 3 Pb at 2.42–3.10 Å
B) Pna2_1, 52.9 Å³ per formula unit, relative energy 0.0 kJ/mol; a = 5.580 Å, b = 7.497 Å, c = 5.055 Å
   Si (0.013, 0.874, 0.002): 4 N at 1.74–1.76 Å
   Pb (0.068, 0.373, 0.022): 5 N at 2.32–3.13 Å
   N (0.006, 0.918, 0.340): 2 Si at 1.74–1.76 Å, 2 Pb at 2.41–2.57 Å
   N (0.234, 0.255, 0.406): 2 Si at 1.74–1.76 Å, 3 Pb at 2.32–3.13 Å

---

LiPbN polymorphs (±0.5 kcal/mol)

a) Pnma, 49.1 Å³ per formula unit, energy above the lowest 0.0 kcal/mol
   Li: 3 N at 2.02–2.12 Å
   Pb: 3 N at 2.33 Å
   N: 3 Li at 2.02–2.12 Å, 3 Pb at 2.33 Å

b) P-6m2, 49.2 Å³ per formula unit, energy above the lowest 20.7 kcal/mol
   Li: 3 N at 2.06 Å
   Pb: 2 N at 2.22 Å
   N: 3 Li at 2.06 Å, 2 Pb at 2.22 Å

---

Crystal structures (±0.05 eV per atom)

Mg2PbN2
Space group P-3m1 (No. 164), 5 atoms in the conventional cell
Cell: a = 3.578 Å, c = 6.496 Å
Mg ×2; neighbours 4 N at 2.11–2.23 Å
Pb ×1; neighbours 6 N at 2.82 Å
N ×2; neighbours 4 Mg at 2.11–2.23 Å, 3 Pb at 2.82 Å
Volume 72.0 Å³ per formula unit, formation energy -0.87 eV per formula unit

---

Cs2NaInI6
Space group Fm-3m (No. 225), 40 atoms in the conventional cell
Cell: a = 11.883 Å
Cs ×8; neighbours 12 I at 4.20 Å
Na ×4; neighbours 6 I at 3.07 Å
In ×4; neighbours 6 I at 2.88 Å
I ×24; neighbours 1 In at 2.88 Å, 1 Na at 3.07 Å, 4 Cs at 4.20 Å
Volume 419.5 Å³ per formula unit, formation energy -12.55 eV per formula unit

---

PtPb3Bi
Space group P4_2/mnm (No. 136), 20 atoms in the conventional cell
Cell: a = 11.304 Å, c = 4.105 Å
Bi ×4; neighbours 2 Pt at 2.80 Å, 8 Pb at 3.37–3.67 Å
Pt ×4; neighbours 1 Pt at 2.78 Å, 2 Bi at 2.80 Å, 6 Pb at 2.93–2.97 Å
Pb ×8; neighbours 1 Pt at 2.93 Å, 3 Bi at 3.37–3.40 Å, 6 Pb at 3.39–3.51 Å
Pb ×4; neighbours 4 Pt at 2.97 Å, 5 Pb at 3.29–3.51 Å, 2 Bi at 3.67 Å
Volume 131.1 Å³ per formula unit, formation energy -0.46 eV per formula unit

---

CH2N2O2
Space group P2_1/c (No. 14), 56 atoms in the conventional cell
Cell: a = 6.885 Å, b = 6.396 Å, c = 13.097 Å, β = 121.30 °
H ×4; neighbours 1 N at 1.01 Å
H ×4; neighbours 1 N at 1.01 Å
H ×4; neighbours 1 N at 1.01 Å
H ×4; neighbours 1 N at 1.01 Å
C ×4; neighbours 2 N at 1.39–1.42 Å, 1 C at 1.45 Å
C ×4; neighbours 2 N at 1.32 Å, 1 C at 1.45 Å
N ×4; neighbours 2 H at 1.01 Å, 1 C at 1.32 Å
N ×4; neighbours 2 H at 1.01 Å, 1 C at 1.33 Å
N ×4; neighbours 2 O at 1.23 Å, 1 C at 1.42 Å
N ×4; neighbours 2 O at 1.24 Å, 1 C at 1.39 Å
O ×4; neighbours 1 N at 1.23 Å
O ×4; neighbours 1 N at 1.24 Å
O ×4; neighbours 1 N at 1.24 Å
O ×4; neighbours 1 N at 1.24 Å
Volume 61.6 Å³ per formula unit, formation energy -1.20 eV per formula unit